## Crystal structures (calculated, from a machine-learned potential, ±0.7 kcal/mol per atom)

K3NaFe2O8
Space group P-3m1 (No. 164), 14 atoms in the conventional cell
Cell: a = 5.753 Å, c = 7.478 Å
K ×1 at 0.0000 0.0000 0.0000; neighbours 12 O at 2.87–3.32 Å
K ×2 at 0.3333 0.6667 0.3431; neighbours 10 O at 2.59–3.07 Å
Na ×1 at 0.0000 0.0000 0.5000; neighbours 6 O at 2.31 Å
Fe ×2 at 0.6667 0.3333 0.2206; neighbours 4 O at 1.63–1.66 Å
O ×2 at 0.3333 0.6667 0.9968; neighbours 1 Fe at 1.63 Å, 4 K at 2.59–3.32 Å
O ×6 at 0.1784 0.3568 0.6980; neighbours 1 Fe at 1.66 Å, 1 Na at 2.31 Å, 4 K at 2.87–3.07 Å
Volume 214.3 Å³ per formula unit, formation energy -468 kcal/mol

K4Fe3NbP6O24
Space group P2_1 (No. 4), 76 atoms in the conventional cell
Cell: a = 9.878 Å, b = 9.865 Å, c = 9.880 Å, β = 90.40 °
K ×2 at 0.6924 0.9363 0.5728; neighbours 14 O at 2.81–3.43 Å
K ×2 at 0.5435 0.2055 0.1986; neighbours 11 O at 2.74–3.51 Å
K ×2 at 0.1714 0.0648 0.9421; neighbours 14 O at 2.80–3.46 Å
K ×2 at 0.0481 0.7960 0.2866; neighbours 10 O at 2.79–3.49 Å
Nb ×2 at 0.6659 0.5866 0.4112; neighbours 6 O at 1.92–2.00 Å
Fe ×2 at 0.6067 0.3554 0.8596; neighbours 6 O at 1.96–2.03 Å
Fe ×2 at 0.1615 0.4132 0.0845; neighbours 6 O at 1.94–2.03 Å
Fe ×2 at 0.1044 0.6454 0.6489; neighbours 6 O at 1.97–2.03 Å
P ×2 at 0.7080 0.8776 0.2237; neighbours 4 O at 1.51–1.59 Å
P ×2 at 0.6258 0.2705 0.5414; neighbours 4 O at 1.51–1.55 Å
P ×2 at 0.5259 0.0420 0.8772; neighbours 4 O at 1.51–1.58 Å
P ×2 at 0.2080 0.1264 0.2678; neighbours 4 O at 1.51–1.57 Å
P ×2 at 0.1240 0.7262 0.9578; neighbours 4 O at 1.52–1.54 Å
P ×2 at 0.0177 0.9585 0.6262; neighbours 4 O at 1.51–1.58 Å
O ×2 at 0.7516 0.6394 0.5786; neighbours 1 P at 1.57 Å, 1 Nb at 1.92 Å, 1 K at 2.99 Å
O ×2 at 0.7240 0.2021 0.4476; neighbours 1 P at 1.51 Å, 1 Fe at 2.03 Å, 2 K at 2.92–3.03 Å
O ×2 at 0.7241 0.7407 0.3067; neighbours 1 P at 1.59 Å, 1 Nb at 1.93 Å, 3 K at 3.19–3.28 Å
O ×2 at 0.6977 0.5261 0.7992; neighbours 1 P at 1.51 Å, 1 Fe at 2.00 Å, 3 K at 2.88–3.49 Å
O ×2 at 0.6708 0.2641 0.6877; neighbours 1 P at 1.51 Å, 1 Fe at 2.03 Å, 2 K at 2.80–3.43 Å
O ×2 at 0.6695 0.0004 0.8486; neighbours 1 P at 1.51 Å, 1 Fe at 1.99 Å, 1 K at 2.81 Å
O ×2 at 0.5988 0.4189 0.4984; neighbours 1 P at 1.55 Å, 1 Nb at 1.98 Å, 1 K at 2.96 Å
O ×2 at 0.5617 0.9241 0.2345; neighbours 1 P at 1.52 Å, 1 Fe at 2.02 Å, 1 K at 2.80 Å
O ×2 at 0.5519 0.5260 0.2623; neighbours 1 P at 1.58 Å, 1 Nb at 1.94 Å, 3 K at 3.05–3.43 Å
O ×2 at 0.5504 0.4482 0.0289; neighbours 1 P at 1.52 Å, 1 Fe at 1.99 Å, 3 K at 2.92–3.51 Å
O ×2 at 0.5133 0.1885 0.9232; neighbours 1 P at 1.52 Å, 1 Fe at 1.99 Å, 1 K at 2.74 Å
O ×2 at 0.5123 0.6982 0.4810; neighbours 1 P at 1.55 Å, 1 Nb at 2.00 Å, 3 K at 3.08–3.32 Å
O ×2 at 0.2509 0.3427 0.9187; neighbours 1 P at 1.51 Å, 1 Fe at 1.99 Å, 1 K at 2.86 Å
O ×2 at 0.2258 0.7975 0.0510; neighbours 1 P at 1.53 Å, 1 Fe at 1.96 Å, 3 K at 2.90–3.49 Å
O ×2 at 0.2314 0.2655 0.2080; neighbours 1 P at 1.51 Å, 1 Fe at 2.02 Å, 3 K at 2.84–3.34 Å
O ×2 at 0.1977 0.4735 0.7016; neighbours 1 P at 1.52 Å, 1 Fe at 2.00 Å, 2 K at 2.95–3.00 Å
O ×2 at 0.1731 0.7394 0.8108; neighbours 1 P at 1.54 Å, 1 Fe at 1.97 Å, 2 K at 2.82–3.46 Å
O ×2 at 0.1722 0.9961 0.6444; neighbours 1 P at 1.58 Å, 1 Nb at 1.92 Å, 1 K at 3.02 Å
O ×2 at 0.1045 0.5776 0.9937; neighbours 1 P at 1.52 Å, 1 Fe at 1.94 Å, 1 K at 2.80 Å
O ×2 at 0.0624 0.0773 0.2611; neighbours 1 P at 1.52 Å, 1 Fe at 1.99 Å, 2 K at 2.79–3.34 Å
O ×2 at 0.0461 0.4851 0.2374; neighbours 1 P at 1.51 Å, 1 Fe at 2.03 Å, 3 K at 2.89–3.22 Å
O ×2 at 0.0453 0.5535 0.4767; neighbours 1 P at 1.51 Å, 1 Fe at 2.01 Å, 2 K at 2.88–3.04 Å
O ×2 at 0.0109 0.8123 0.5780; neighbours 1 P at 1.52 Å, 1 Fe at 2.01 Å, 2 K at 2.91–3.38 Å
O ×2 at 0.0113 0.2983 0.0204; neighbours 1 P at 1.53 Å, 1 Fe at 1.97 Å, 3 K at 2.90–3.21 Å
Volume 481.3 Å³ per formula unit, formation energy -2180 kcal/mol

KNdFe4O12
Space group P4/mmm (No. 123), 18 atoms in the conventional cell
Cell: a = 5.271 Å, c = 7.462 Å
K ×1 at 0.5000 0.5000 0.0000; neighbours 12 O at 2.64–2.75 Å
Nd ×1 at 0.0000 0.0000 0.5000; neighbours 12 O at 2.52–2.64 Å
Fe ×4 at 0.0000 0.5000 0.7554; neighbours 6 O at 1.83–1.91 Å
O ×8 at 0.2413 0.7587 0.7368; neighbours 2 Fe at 1.87 Å, 1 Nd at 2.52 Å, 1 K at 2.75 Å
O ×2 at 0.0000 0.5000 0.0000; neighbours 2 Fe at 1.83 Å, 2 K at 2.64 Å
O ×2 at 0.0000 0.5000 0.5000; neighbours 2 Fe at 1.91 Å, 2 Nd at 2.64 Å
Volume 207.3 Å³ per formula unit, formation energy -549 kcal/mol

KNdFeSnO6
Space group F-43m (No. 216), 40 atoms in the conventional cell
Cell: a = 7.819 Å
K ×4 at 0.5000 0.5000 0.0000; neighbours 12 O at 2.76 Å
Nd ×4 at 0.0000 0.5000 0.0000; neighbours 12 O at 2.76 Å
Fe ×4 at 0.2500 0.7500 0.7500; neighbours 6 O at 1.90 Å
Sn ×4 at 0.7500 0.7500 0.7500; neighbours 6 O at 2.01 Å
O ×24 at 0.0070 0.2500 0.2500; neighbours 1 Fe at 1.90 Å, 1 Sn at 2.01 Å, 2 K at 2.76 Å, 2 Nd at 2.76 Å
Volume 119.5 Å³ per formula unit, formation energy -489 kcal/mol

K3Fe22O34
Space group Cm (No. 8), 118 atoms in the conventional cell
Cell: a = 10.256 Å, b = 5.919 Å, c = 23.597 Å, β = 90.02 °
K ×2 at 0.8324 0.5000 0.2475; neighbours 9 O at 2.89–3.42 Å
K ×2 at 0.6211 0.0000 0.7531; neighbours 7 O at 2.64–3.06 Å
K ×2 at 0.9174 0.0000 0.7502; neighbours 8 O at 2.52–3.25 Å
Fe ×2 at 0.6676 0.5000 0.1052; neighbours 6 O at 1.92–2.14 Å
Fe ×2 at 0.6669 0.5000 0.3949; neighbours 6 O at 1.92–2.14 Å
Fe ×2 at 0.8282 0.5000 0.8274; neighbours 4 O at 1.84–1.86 Å
Fe ×2 at 0.8324 0.5000 0.9745; neighbours 4 O at 1.97–1.99 Å
Fe ×2 at 0.8297 0.5000 0.6742; neighbours 4 O at 1.81–1.87 Å
Fe ×4 at 0.9147 0.7473 0.1052; neighbours 6 O at 1.92–2.14 Å
Fe ×4 at 0.9150 0.7488 0.3948; neighbours 6 O at 1.91–2.14 Å
Fe ×2 at 0.8323 0.5000 0.5262; neighbours 4 O at 1.88–1.91 Å
Fe ×2 at 0.4989 0.5000 0.9978; neighbours 6 O at 2.00–2.02 Å
Fe ×2 at 0.4990 0.5000 0.5009; neighbours 6 O at 1.99–2.04 Å
Fe ×4 at 0.5811 0.2513 0.8933; neighbours 6 O at 1.96–2.08 Å
Fe ×4 at 0.5826 0.2483 0.6068; neighbours 6 O at 1.94–2.10 Å
Fe ×2 at 0.6656 0.0000 0.3259; neighbours 4 O at 1.77–1.88 Å
Fe ×2 at 0.6657 0.0000 0.1745; neighbours 4 O at 1.80–1.87 Å
Fe ×2 at 0.6658 0.0000 0.0234; neighbours 4 O at 1.90 Å
Fe ×2 at 0.6658 0.0000 0.4755; neighbours 4 O at 1.89 Å
Fe ×2 at 0.8302 0.0000 0.6063; neighbours 6 O at 1.96–2.09 Å
Fe ×2 at 0.8317 0.0000 0.8935; neighbours 6 O at 1.98–2.06 Å
O ×2 at 0.6568 0.5000 0.5535; neighbours 4 Fe at 1.91–2.09 Å
O ×2 at 0.6513 0.5000 0.9444; neighbours 4 Fe at 1.99–2.04 Å
O ×4 at 0.7511 0.7441 0.3547; neighbours 3 Fe at 1.88–1.93 Å, 1 K at 3.03 Å
O ×4 at 0.7512 0.7435 0.1474; neighbours 3 Fe at 1.87–1.95 Å, 1 K at 2.89 Å
O ×2 at 0.8529 0.5000 0.7501; neighbours 2 Fe at 1.81–1.84 Å, 3 K at 2.75–3.03 Å
O ×4 at 0.9196 0.7647 0.5529; neighbours 4 Fe at 1.91–2.10 Å
O ×2 at 0.4987 0.5000 0.8511; neighbours 3 Fe at 1.97–1.98 Å, 1 K at 2.52 Å
O ×2 at 0.9986 0.0000 0.6456; neighbours 3 Fe at 1.95 Å, 1 K at 2.60 Å
O ×2 at 0.4992 0.5000 0.1409; neighbours 3 Fe at 1.92 Å
O ×2 at 0.4990 0.5000 0.3591; neighbours 3 Fe at 1.91 Å
O ×2 at 0.8323 0.5000 0.4467; neighbours 4 Fe at 1.88–2.09 Å
O ×2 at 0.8323 0.5000 0.0578; neighbours 4 Fe at 1.97–2.03 Å
O ×4 at 0.9218 0.7729 0.9450; neighbours 4 Fe at 1.98–2.04 Å
O ×4 at 0.5777 0.2646 0.4514; neighbours 4 Fe at 1.90–2.14 Å
O ×4 at 0.5780 0.2634 0.0488; neighbours 4 Fe at 1.90–2.14 Å
O ×2 at 0.9946 0.5000 0.3548; neighbours 3 Fe at 1.88–1.93 Å, 1 K at 3.03 Å
O ×2 at 0.9948 0.5000 0.1473; neighbours 3 Fe at 1.87–1.95 Å, 1 K at 2.89 Å
O ×2 at 0.5019 0.0000 0.6475; neighbours 3 Fe at 1.87–1.94 Å, 1 K at 2.78 Å
O ×2 at 0.5006 0.0000 0.8521; neighbours 3 Fe at 1.86–1.96 Å, 1 K at 2.64 Å
O ×4 at 0.7445 0.2368 0.6510; neighbours 3 Fe at 1.87–1.96 Å, 2 K at 3.06–3.25 Å
O ×2 at 0.6659 0.0000 0.5564; neighbours 4 Fe at 1.91–2.08 Å
O ×2 at 0.6655 0.0000 0.2507; neighbours 2 Fe at 1.77–1.80 Å, 3 K at 3.42 Å
O ×2 at 0.6658 0.0000 0.9429; neighbours 4 Fe at 1.90–2.08 Å
O ×4 at 0.7432 0.2352 0.8474; neighbours 3 Fe at 1.86–1.99 Å, 2 K at 2.91–3.22 Å
O ×2 at 0.8417 0.0000 0.4512; neighbours 4 Fe at 1.89–2.13 Å
O ×2 at 0.8412 0.0000 0.0490; neighbours 4 Fe at 1.90–2.14 Å
Volume 716.2 Å³ per formula unit, formation energy -2334 kcal/mol

K2Fe4O7
Space group P-31m (No. 162), 13 atoms in the conventional cell
Cell: a = 5.180 Å, c = 6.819 Å
K ×2 at 0.3333 0.6667 0.0000; neighbours 9 O at 2.84–2.99 Å
Fe ×2 at 0.0000 0.0000 0.2707; neighbours 4 O at 1.85–1.88 Å
Fe ×2 at 0.3333 0.6667 0.5000; neighbours 6 O at 2.02 Å
O ×6 at 0.0000 0.6479 0.3351; neighbours 3 Fe at 1.88–2.02 Å, 2 K at 2.84 Å
O ×1 at 0.0000 0.0000 0.0000; neighbours 2 Fe at 1.85 Å, 6 K at 2.99 Å
Volume 158.5 Å³ per formula unit, formation energy -531 kcal/mol

K3Fe2O4
Space group Fdd2 (No. 43), 72 atoms in the conventional cell
Cell: a = 5.963 Å, b = 11.355 Å, c = 16.745 Å
K ×8 at 0.5000 0.0000 0.1092; neighbours 6 O at 2.67–2.82 Å
K ×8 at 0.2500 0.2500 0.2523; neighbours 4 O at 2.64 Å
K ×8 at 0.7500 0.2500 0.1408; neighbours 6 O at 2.65–2.97 Å
Fe ×8 at 0.2500 0.2500 0.0592; neighbours 4 O at 1.88–1.90 Å
Fe ×8 at 0.5000 0.5000 0.1943; neighbours 4 O at 1.97–2.04 Å
O ×16 at 0.3791 0.1194 0.3744; neighbours 2 Fe at 1.88–2.04 Å, 4 K at 2.64–2.67 Å
O ×16 at 0.9856 0.1821 0.4978; neighbours 2 Fe at 1.90–1.97 Å, 4 K at 2.74–2.97 Å
Volume 141.7 Å³ per formula unit, formation energy -337 kcal/mol

K3Fe4O8
Space group P1 (No. 1), 15 atoms in the conventional cell
Cell: a = 5.715 Å, b = 5.715 Å, c = 7.415 Å, α = 89.94 °, β = 89.93 °, γ = 89.99 °
K ×1 at 0.0039 0.0034 0.5006; neighbours 8 O at 2.63–3.19 Å
K ×1 at 0.5038 0.9965 0.7823; neighbours 8 O at 2.68–3.23 Å
K ×1 at 0.9967 0.5036 0.2171; neighbours 8 O at 2.70–3.31 Å
Fe ×1 at 0.5037 0.4960 0.5001; neighbours 4 O at 1.79 Å
Fe ×1 at 0.9963 0.0039 0.0000; neighbours 4 O at 1.85 Å
Fe ×1 at 0.4969 0.9961 0.2611; neighbours 4 O at 1.83–1.90 Å
Fe ×1 at 0.0033 0.5035 0.7388; neighbours 4 O at 1.83–1.90 Å
O ×1 at 0.7650 0.6258 0.5881; neighbours 2 Fe at 1.79–1.90 Å, 3 K at 2.63–3.13 Å
O ×1 at 0.2362 0.1069 0.1465; neighbours 2 Fe at 1.83–1.85 Å, 3 K at 2.70–3.17 Å
O ×1 at 0.7455 0.8886 0.1304; neighbours 2 Fe at 1.83–1.85 Å, 3 K at 2.70–3.19 Å
O ×1 at 0.2516 0.3691 0.6045; neighbours 2 Fe at 1.79–1.90 Å, 3 K at 2.64–3.31 Å
O ×1 at 0.3715 0.7512 0.4045; neighbours 2 Fe at 1.79–1.90 Å, 3 K at 2.65–3.23 Å
O ×1 at 0.8894 0.2542 0.8656; neighbours 2 Fe at 1.83–1.85 Å, 3 K at 2.72–3.13 Å
O ×1 at 0.6285 0.2376 0.4031; neighbours 2 Fe at 1.79–1.89 Å, 3 K at 2.63–3.21 Å
O ×1 at 0.1078 0.7636 0.8573; neighbours 2 Fe at 1.83–1.85 Å, 3 K at 2.68–3.12 Å
Volume 242.2 Å³ per formula unit, formation energy -581 kcal/mol

* * *

## Crystal structure (±3 kJ/mol per atom)

### K9Fe2O7
Space group P2_13 (No. 198), 72 atoms in the conventional cell
Cell: a = 10.894 Å
K ×4 at 0.6002 0.1002 0.3998; neighbours 3 O at 2.66 Å
K ×4 at 0.7688 0.2688 0.2312; neighbours 6 O at 2.66–3.01 Å
K ×4 at 0.9328 0.4328 0.0672; neighbours 6 O at 2.71–3.03 Å
K ×12 at 0.7136 0.6615 0.0035; neighbours 5 O at 2.62–2.83 Å
K ×12 at 0.2202 0.3338 0.0393; neighbours 6 O at 2.77–3.46 Å
Fe ×4 at 0.4274 0.9274 0.5726; neighbours 3 O at 1.87 Å
Fe ×4 at 0.0978 0.5978 0.9022; neighbours 4 O at 1.91–1.93 Å
O ×12 at 0.1584 0.5949 0.0666; neighbours 1 Fe at 1.91 Å, 7 K at 2.62–3.03 Å
O ×12 at 0.6847 0.4183 0.0570; neighbours 1 Fe at 1.87 Å, 7 K at 2.66–3.46 Å
O ×4 at 0.2001 0.7001 0.7999; neighbours 1 Fe at 1.93 Å, 6 K at 2.62–2.99 Å
Volume 323.3 Å³ per formula unit, formation energy -2632 kJ/mol